## Relaxed crystal structures (calculated, machine-learned potential, ±0.07 eV per atom)

Li3Cr2Ge3O12
Space group P1 (No. 1), 80 atoms in the conventional cell
Cell: a = 10.226 Å, b = 10.234 Å, c = 10.310 Å, α = 109.75 °, β = 109.38 °, γ = 108.94 °
Li: neighbours 4 to 6 O at 1.94–2.42 Å
Cr: neighbours 6 O at 1.70–2.00 Å
Ge: neighbours 4 O at 1.71–1.83 Å
O: neighbours 1 Ge at 1.71–1.83 Å, 1 Cr at 1.70–2.00 Å, 0 to 2 Li at 1.94–2.42 Å
Volume 208.5 Å³ per formula unit, formation energy -38.86 eV per formula unit

Er3Os4Si13
Space group Pm-3n (No. 223), 40 atoms in the conventional cell
Cell: a = 8.720 Å
Er ×6 at 0.0000 0.5000 0.7500; neighbours 4 Os at 3.08 Å, 12 Si at 3.13–3.17 Å, 2 Er at 4.36 Å
Si ×2 at 0.5000 0.5000 0.5000
Si ×24 at 0.7833 0.3616 0.5000; neighbours 2 Os at 2.40 Å, 1 Si at 2.41 Å, 3 Er at 3.13–3.17 Å
Os ×8 at 0.7500 0.2500 0.7500; neighbours 6 Si at 2.40 Å, 3 Er at 3.08 Å
Volume 331.6 Å³ per formula unit, formation energy -8.63 eV per formula unit
Same arrangement of atoms: Dy3Os4Ge13, Y3Os4Ge13, Ce3Os4Ge13, Pr3Ru4Ge13

ThSb
Space group Pm-3m (No. 221), 2 atoms in the conventional cell
Cell: a = 3.814 Å
Th ×1 at 0.0000 0.0000 0.0000; neighbours 8 Sb at 3.30 Å, 6 Th at 3.81 Å
Sb ×1 at 0.5000 0.5000 0.5000; neighbours 8 Th at 3.30 Å
Volume 55.5 Å³ per formula unit, formation energy -2.04 eV per formula unit
Same arrangement of atoms: MgTl, MgSm, ErIn, MnZn

Fe3O5F
Space group C2/m (No. 12), 36 atoms in the conventional cell
Cell: a = 8.668 Å, b = 6.267 Å, c = 7.293 Å, β = 114.66 °
Fe ×2 at 0.0000 0.5000 0.5000; neighbours 6 O at 1.96–2.05 Å
Fe ×4 at 0.6717 0.5000 0.6549; neighbours 5 O at 1.80–1.91 Å, 1 F at 2.07 Å
Fe ×2 at 0.0000 0.5000 0.0000; neighbours 4 O at 1.94–1.97 Å, 2 F at 1.95 Å
Fe ×4 at 0.6549 0.5000 0.1802; neighbours 5 O at 1.86–1.92 Å, 1 F at 2.13 Å
O ×8 at 0.1769 0.3047 0.6751; neighbours 3 Fe at 1.86–1.96 Å
O ×4 at 0.0000 0.8093 0.0000; neighbours 3 Fe at 1.87–1.94 Å
O ×4 at 0.5527 0.5000 0.3682; neighbours 3 Fe at 1.88–1.92 Å
O ×4 at 0.8934 0.5000 0.7029; neighbours 3 Fe at 1.80–2.05 Å
F ×4 at 0.2358 0.5000 0.0334; neighbours 3 Fe at 1.95–2.13 Å
Volume 90.0 Å³ per formula unit, formation energy -13.62 eV per formula unit